## Crystal structures (computed, ±0.05 eV per atom)

### LiSr2LaTi4O12
Space group I4/mmm (No. 139), 40 atoms in the conventional cell
Cell: a = 5.472 Å, c = 15.474 Å
Sr ×4; neighbours 12 O at 2.74–2.76 Å
Li ×2
La ×2; neighbours 12 O at 2.69–2.74 Å
Ti ×8; neighbours 6 O at 1.92–1.95 Å
O ×16; neighbours 2 Ti at 1.94 Å, 1 La at 2.69 Å, 2 Sr at 2.75 Å
O ×4; neighbours 2 Ti at 1.95 Å, 4 Sr at 2.74 Å
O ×4; neighbours 2 Ti at 1.92 Å, 2 La at 2.74 Å
Volume 231.7 Å³ per formula unit, formation energy -67.33 eV per formula unit

---

### MgSm2S4
Space group P2_1/c (No. 14), 28 atoms in the conventional cell
Cell: a = 7.053 Å, b = 8.443 Å, c = 11.705 Å, β = 111.50 °
Sm ×4; neighbours 7 S at 2.77–3.15 Å
Sm ×4; neighbours 7 S at 2.76–3.35 Å
Mg ×4; neighbours 4 S at 2.36–2.47 Å
S ×4; neighbours 1 Mg at 2.40 Å, 4 Sm at 2.82–3.35 Å
S ×4; neighbours 1 Mg at 2.47 Å, 4 Sm at 2.80–3.15 Å
S ×4; neighbours 1 Mg at 2.36 Å, 3 Sm at 2.76–2.83 Å
S ×4; neighbours 1 Mg at 2.43 Å, 3 Sm at 2.76–2.89 Å
Volume 162.1 Å³ per formula unit, formation energy -14.68 eV per formula unit

---

### Li5Co7O3F13
Space group P1 (No. 1), 28 atoms in the conventional cell
Cell: a = 5.912 Å, b = 5.954 Å, c = 9.868 Å, α = 97.77 °, β = 91.05 °, γ = 119.08 °
Li ×1; neighbours 5 F at 2.00–2.06 Å, 1 O at 2.21 Å
Li ×1; neighbours 5 F at 1.99–2.37 Å, 1 O at 2.20 Å
Li ×1; neighbours 4 F at 1.80–2.01 Å
Li ×1; neighbours 4 F at 1.86–1.91 Å
Li ×1; neighbours 5 F at 1.97–2.15 Å, 1 O at 2.03 Å
Co ×1; neighbours 1 O at 2.03 Å, 5 F at 2.04–2.06 Å
Co ×1; neighbours 2 O at 1.97–2.07 Å, 4 F at 2.06–2.11 Å
Co ×1; neighbours 2 O at 1.96–2.04 Å, 4 F at 2.06–2.20 Å
Co ×1; neighbours 2 O at 1.96–2.04 Å, 4 F at 2.07–2.21 Å
Co ×1; neighbours 2 O at 1.89–1.92 Å, 2 F at 1.98–2.02 Å
Co ×1; neighbours 1 O at 1.93 Å, 5 F at 1.99–2.14 Å
Co ×1; neighbours 1 O at 1.87 Å, 4 F at 1.94–2.34 Å
O ×1; neighbours 4 Co at 2.03–2.07 Å, 2 Li at 2.20 Å
O ×1; neighbours 4 Co at 1.92–1.97 Å
O ×1; neighbours 3 Co at 1.87–1.93 Å, 1 Li at 2.03 Å
F ×1; neighbours 1 Li at 2.00 Å, 3 Co at 2.04–2.21 Å
F ×1; neighbours 3 Co at 2.04–2.20 Å, 1 Li at 2.06 Å
F ×1; neighbours 2 Li at 1.88–2.10 Å, 2 Co at 2.06 Å
F ×1; neighbours 2 Li at 2.01–2.12 Å, 2 Co at 2.09–2.12 Å
F ×1; neighbours 2 Li at 1.91–2.15 Å, 2 Co at 2.06 Å
F ×1; neighbours 2 Li at 1.89–2.01 Å, 2 Co at 2.08 Å
F ×1; neighbours 1 Li at 1.97 Å, 2 Co at 1.98 Å
F ×1; neighbours 2 Li at 1.92–2.15 Å, 2 Co at 2.02–2.08 Å
F ×1; neighbours 2 Li at 1.99 Å, 2 Co at 2.01–2.05 Å
F ×1; neighbours 3 Li at 1.88–2.04 Å, 1 Co at 2.11 Å
F ×1; neighbours 1 Li at 1.86 Å, 2 Co at 1.94–2.04 Å
F ×1; neighbours 2 Li at 2.01–2.37 Å, 3 Co at 2.06–2.34 Å
F ×1; neighbours 2 Li at 1.80–2.02 Å, 2 Co at 2.04–2.08 Å
Volume 299.4 Å³ per formula unit, formation energy -65.09 eV per formula unit

---

### Ce2Fe15Ga2
Space group R-3m (No. 166), 57 atoms in the conventional cell
Cell: a = 8.501 Å, c = 12.658 Å
Ce ×6; neighbours 18 Fe at 2.98–3.35 Å, 1 Ga at 3.10 Å, 4 Ce at 3.88–4.92 Å
Ga ×6; neighbours 1 Ga at 2.58 Å, 12 Fe at 2.59–2.87 Å, 1 Ce at 3.10 Å
Fe ×9; neighbours 8 Fe at 2.45–2.48 Å, 2 Ga at 2.59 Å, 2 Ce at 3.35 Å
Fe ×18; neighbours 9 Fe at 2.48–3.37 Å, 2 Ga at 2.87 Å, 2 Ce at 2.98 Å
Fe ×18; neighbours 8 Fe at 2.45–2.62 Å, 1 Ga at 2.62 Å, 3 Ce at 3.07–3.28 Å
Volume 264.1 Å³ per formula unit, formation energy -0.59 eV per formula unit
Same arrangement of atoms: Sm2Fe15Ga2, Sm2Fe15Al2, Nd2Fe15Ga2, Nd2Fe15Si2

* * *

## SrLa3Mn4O10 polymorphs (±7 meV/atom)

1) C2, 250.6 Å³ per formula unit, energy above the lowest 1 meV/atom; a = 17.197 Å, b = 5.440 Å, c = 11.360 Å, β = 109.4 °
   Sr: 8 O at 2.45–2.88 Å
   La: 9 O at 2.32–3.40 Å
   Mn: 4 to 6 O at 1.89–2.29 Å
   O: 2 Mn at 1.89–2.29 Å, 1 to 4 La at 2.32–3.40 Å, 0 to 2 Sr at 2.45–2.88 Å

2) Cc, 251.0 Å³ per formula unit, energy above the lowest 0 meV/atom; a = 17.144 Å, b = 5.461 Å, c = 11.359 Å, β = 109.3 °
   Sr: 9 O at 2.44–3.25 Å
   La: 8 to 9 O at 2.32–3.37 Å
   Mn: 4 to 6 O at 1.90–2.34 Å
   O: 2 Mn at 1.90–2.34 Å, 1 to 4 La at 2.32–3.37 Å, 0 to 2 Sr at 2.44–3.25 Å